Relaxed crystal structures (computed, ±0.03 eV/atom)

PrN2Cl5
Space group P-1 (No. 2), 32 atoms in the conventional cell
Cell: a = 8.394 Å, b = 9.661 Å, c = 9.939 Å, α = 90.18 °, β = 94.81 °, γ = 90.14 °
Pr ×2 at 0.7468 0.0121 0.5029; neighbours 7 Cl at 2.59–3.79 Å, 1 N at 2.62 Å
Pr ×2 at 0.2467 0.4880 0.0024; neighbours 7 Cl at 2.59–3.79 Å, 1 N at 2.63 Å
N ×2 at 0.3153 0.2328 0.4002; neighbours 1 Cl at 1.48 Å, 1 Pr at 2.62 Å
N ×2 at 0.6920 0.0907 0.0805; neighbours 2 Cl at 1.63–1.68 Å
N ×2 at 0.8079 0.5903 0.4202; neighbours 2 Cl at 1.63–1.68 Å
N ×2 at 0.1851 0.7334 0.0994; neighbours 1 Cl at 1.48 Å, 1 Pr at 2.63 Å
Cl ×2 at 0.7360 0.2799 0.5096; neighbours 1 Pr at 2.59 Å
Cl ×2 at 0.2349 0.2201 0.0086; neighbours 1 Pr at 2.59 Å
Cl ×2 at 0.4933 0.9540 0.3213; neighbours 2 Pr at 2.73–2.80 Å
Cl ×2 at 0.4872 0.4596 0.8213; neighbours 2 Pr at 2.77–2.83 Å
Cl ×2 at 0.0131 0.9599 0.6786; neighbours 2 Pr at 2.77–2.83 Å
Cl ×2 at 0.0070 0.4545 0.1785; neighbours 2 Pr at 2.73–2.79 Å
Cl ×2 at 0.7855 0.1243 0.9466; neighbours 2 N at 1.48–1.63 Å, 1 Pr at 3.79 Å
Cl ×2 at 0.2853 0.3754 0.4457; neighbours 2 N at 1.48–1.63 Å, 1 Pr at 3.79 Å
Cl ×2 at 0.6387 0.2405 0.1505; neighbours 1 N at 1.68 Å, 1 Pr at 3.22 Å
Cl ×2 at 0.1398 0.2601 0.6504; neighbours 1 N at 1.68 Å, 1 Pr at 3.22 Å
Volume 200.8 Å³ per formula unit, formation energy -0.474 eV/atom

Pr2NCl3
Space group Ibam (No. 72), 24 atoms in the conventional cell
Cell: a = 6.774 Å, b = 13.433 Å, c = 6.021 Å
Pr ×8 at 0.8221 0.9057 0.0000; neighbours 2 N at 2.31 Å, 6 Cl at 2.85–3.32 Å
N ×4 at 0.5000 0.5000 0.2500; neighbours 4 Pr at 2.31 Å
Cl ×4 at 0.0000 0.5000 0.2500; neighbours 4 Pr at 2.94 Å
Cl ×8 at 0.3114 0.6980 0.5000; neighbours 4 Pr at 2.85–3.32 Å
Volume 137.0 Å³ per formula unit, formation energy -2.423 eV/atom

Pr4NS3Cl3
Space group P6_3mc (No. 186), 22 atoms in the conventional cell
Cell: a = 9.204 Å, c = 6.830 Å
Pr ×2 at 0.6667 0.3333 0.2916; neighbours 1 N at 2.35 Å, 6 S at 2.80–3.55 Å, 3 Cl at 3.28 Å
Pr ×6 at 0.5986 0.7993 0.2505; neighbours 1 N at 2.26 Å, 4 S at 2.88–3.15 Å, 3 Cl at 2.90 Å
S ×6 at 0.4693 0.5307 0.5319; neighbours 6 Pr at 2.80–3.55 Å
N ×2 at 0.6667 0.3333 0.6351; neighbours 4 Pr at 2.26–2.35 Å
Cl ×6 at 0.2591 0.1295 0.3595; neighbours 4 Pr at 2.90–3.28 Å
Volume 250.5 Å³ per formula unit, formation energy -2.443 eV/atom